Relaxed crystal structures (calculated, from a machine-learned potential, ±3 kJ/mol per atom)

### CsLaCdTe3
Space group Cmcm (No. 63), 24 atoms in the conventional cell
Cell: a = 4.612 Å, b = 16.543 Å, c = 12.097 Å
Cs ×4 at 0.5000 0.2466 0.7500; neighbours 8 Te at 3.78–4.16 Å, 3 Cd at 4.22–4.74 Å, 2 Cs at 4.61 Å, 6 La at 5.17–5.58 Å
La ×4 at 0.0000 0.0000 0.5000; neighbours 6 Te at 3.21 Å, 4 Cd at 3.86 Å, 2 La at 4.61 Å, 6 Cs at 5.17–5.58 Å
Cd ×4 at 0.0000 0.4603 0.7500; neighbours 4 Te at 2.79–2.89 Å, 4 La at 3.86 Å, 3 Cs at 4.22–4.74 Å
Te ×8 at 0.5000 0.1298 0.4453; neighbours 1 Cd at 2.79 Å, 2 La at 3.22 Å, 3 Cs at 3.88–4.16 Å
Te ×4 at 0.0000 0.0656 0.7500; neighbours 2 Cd at 2.89 Å, 2 La at 3.21 Å, 2 Cs at 3.78 Å
Volume 230.7 Å³ per formula unit, formation energy −775 kJ/mol

### CsLuCdTe3
Space group Cmcm (No. 63), 24 atoms in the conventional cell
Cell: a = 4.410 Å, b = 16.658 Å, c = 11.574 Å
Cs ×4 at 0.0000 0.2496 0.7500; neighbours 8 Te at 3.79–3.99 Å, 3 Cd at 4.13–4.84 Å, 2 Cs at 4.41 Å, 2 Lu at 5.08 Å
Lu ×4 at 0.5000 0.0000 0.0000; neighbours 6 Te at 3.05–3.09 Å, 4 Cd at 3.70 Å, 2 Lu at 4.41 Å, 2 Cs at 5.08 Å
Cd ×4 at 0.5000 0.4589 0.7500; neighbours 4 Te at 2.76–2.82 Å, 4 Lu at 3.70 Å, 3 Cs at 4.13–4.84 Å
Te ×8 at 0.5000 0.3770 0.5422; neighbours 1 Cd at 2.76 Å, 2 Lu at 3.05 Å, 3 Cs at 3.89–3.99 Å
Te ×4 at 0.0000 0.4354 0.2500; neighbours 2 Cd at 2.82 Å, 2 Lu at 3.09 Å, 2 Cs at 3.79 Å
Volume 212.6 Å³ per formula unit, formation energy −726 kJ/mol